Numbers of O neighbours of Bi, 6236 sites with O alone (computed)

neighbours,share
6,42%
5,24%
4,10%
7,10%
8,9%
3,4%
other,2%